## Relaxed crystal structure (calculated, machine-learned potential, ±0.04 eV per atom)

### Rb2LiPuCl4O2
Space group Cm (No. 8), 20 atoms in the conventional cell
Cell: a = 11.477 Å, b = 7.363 Å, c = 5.889 Å, β = 102.19 °
Rb ×2 at 0.3648 0.5000 0.6906; neighbours 3 O at 3.09–3.71 Å, 8 Cl at 3.34–3.52 Å
Rb ×2 at 0.6467 0.5000 0.2864; neighbours 3 O at 2.91–3.71 Å, 8 Cl at 3.41–3.60 Å
Li ×2 at 0.1919 0.5000 0.0744; neighbours 1 O at 1.88 Å, 4 Cl at 2.48–2.72 Å
Pu ×2 at 0.9956 0.5000 0.4789; neighbours 2 O at 1.79–1.84 Å, 4 Cl at 2.73–2.75 Å
Cl ×4 at 0.1178 0.2547 0.7931; neighbours 1 Li at 2.48 Å, 1 Pu at 2.75 Å, 4 Rb at 3.40–3.60 Å
Cl ×4 at 0.8821 0.7745 0.2075; neighbours 1 Li at 2.72 Å, 1 Pu at 2.73 Å, 4 Rb at 3.34–3.48 Å
O ×2 at 0.8726 0.5000 0.6213; neighbours 1 Pu at 1.79 Å, 3 Rb at 2.91–3.71 Å
O ×2 at 0.1234 0.5000 0.3369; neighbours 1 Pu at 1.84 Å, 1 Li at 1.88 Å, 3 Rb at 3.09–3.71 Å
Volume 243.2 Å³ per formula unit, formation energy -24.01 eV per formula unit